# Relaxed crystal structures (computed, ±1.2 kcal/mol per atom)

### TaFeAs
Space group Pnma (No. 62), 12 atoms in the conventional cell
Cell: a = 6.264 Å, b = 3.715 Å, c = 7.113 Å
Ta ×4 at 0.0222 0.2500 0.3240
Fe ×4 at 0.1434 0.2500 0.9374
As ×4 at 0.2731 0.2500 0.6226
Volume 41.4 Å³ per formula unit, formation energy -33 kcal/mol

---

### FeAsTe
Space group P2_1/c (No. 14), 12 atoms in the conventional cell
Cell: a = 6.184 Å, b = 6.094 Å, c = 6.217 Å, β = 114.35 °
Fe ×4 at 0.7845 0.9916 0.7927
Te ×4 at 0.6542 0.3717 0.8656
As ×4 at 0.8552 0.6490 0.6644
Volume 53.4 Å³ per formula unit, formation energy -20 kcal/mol

---

### TiFeAs
Space group P-62m (No. 189), 9 atoms in the conventional cell
Cell: a = 6.391 Å, c = 3.515 Å
Ti ×3 at 0.0000 0.4087 0.0000
Fe ×3 at 0.0000 0.7464 0.5000
As ×2 at 0.3333 0.6667 0.5000
As ×1 at 0.0000 0.0000 0.0000
Volume 41.4 Å³ per formula unit, formation energy -50 kcal/mol

---

### VFeAs
Space group P-62m (No. 189), 9 atoms in the conventional cell
Cell: a = 6.047 Å, c = 3.674 Å
V ×3 at 0.4164 0.4164 0.5000
Fe ×3 at 0.7534 0.7534 0.0000
As ×2 at 0.6667 0.3333 0.0000
As ×1 at 0.0000 0.0000 0.5000
Volume 38.8 Å³ per formula unit, formation energy -25 kcal/mol

---

### VFeAs2
Space group Pmc2_1 (No. 26), 8 atoms in the conventional cell
Cell: a = 3.331 Å, b = 6.157 Å, c = 5.639 Å
V ×2 at 0.0000 0.4465 0.5036
Fe ×2 at 0.5000 0.0607 0.4936
As ×2 at 0.5000 0.6845 0.3067
As ×2 at 0.0000 0.8335 0.6961
Volume 57.8 Å³ per formula unit, formation energy -34 kcal/mol

---

### ZrFeAs
Space group Pnma (No. 62), 12 atoms in the conventional cell
Cell: a = 6.460 Å, b = 3.871 Å, c = 7.286 Å
Zr ×4 at 0.4824 0.2500 0.3144
Fe ×4 at 0.8534 0.2500 0.5623
As ×4 at 0.7241 0.2500 0.8829
Volume 45.6 Å³ per formula unit, formation energy -61 kcal/mol